## Reactions of solids, 0 K (computed)

3 CdI2 + La2O3 → 3 CdO + 2 LaI3
Formation energies (kJ/mol): CdI2 -205.5; La2O3 -1791.9; CdO -256.8; LaI3 -673.3.
ΔE = 3×(-256.8) + 2×(-673.3) − 3×(-205.5) − 1×(-1791.9) ≈ 291 ± 20 kJ/mol

3 Rb2O + La2S3 → 3 Rb2S + La2O3
Formation energies (kJ/mol): Rb2O -324.0; La2S3 -1201.4; Rb2S -350.8; La2O3 -1791.9.
ΔE = 3×(-350.8) + 1×(-1791.9) − 3×(-324.0) − 1×(-1201.4) ≈ -671 ± 30 kJ/mol

3 CaS + 2 YCl3 → 3 CaCl2 + Y2S3
Formation energies (kJ/mol): CaS -475; YCl3 -1018; CaCl2 -801; Y2S3 -1175.
ΔE = 3×(-801) + 1×(-1175) − 3×(-475) − 2×(-1018) = -117 ± 30 kJ/mol

3 ZnBr2 + Al2Te3 → 3 ZnTe + 2 AlBr3
Formation energies (kJ/mol): ZnBr2 -320; Al2Te3 -273; ZnTe -117; AlBr3 -497.
ΔE = 3×(-117) + 2×(-497) − 3×(-320) − 1×(-273) = -112 ± 40 kJ/mol

2 BeI2 + ZrCl4 → 2 BeCl2 + ZrI4
Formation energies (kJ/mol): BeI2 -210; ZrCl4 -988; BeCl2 -501; ZrI4 -498.
ΔE = 2×(-501) + 1×(-498) − 2×(-210) − 1×(-988) = -92 ± 8 kJ/mol

Sc2Te3 + La2Se3 → Sc2Se3 + La2Te3
Formation energies (kJ/mol): Sc2Te3 -690; La2Se3 -1111; Sc2Se3 -950; La2Te3 -882.
ΔE = 1×(-950) + 1×(-882) − 1×(-690) − 1×(-1111) = -31 ± 30 kJ/mol

3 SrI2 + Cd3N2 → Sr3N2 + 3 CdI2
Formation energies (kJ/mol): SrI2 -568; Cd3N2 228; Sr3N2 -286; CdI2 -206.
ΔE = 1×(-286) + 3×(-206) − 3×(-568) − 1×(228) = 572 ± 50 kJ/mol

AlI3 + LuCl3 → AlCl3 + LuI3
Formation energies (kJ/mol): AlI3 -302.9; LuCl3 -953.2; AlCl3 -710.7; LuI3 -557.7.
ΔE = 1×(-710.7) + 1×(-557.7) − 1×(-302.9) − 1×(-953.2) ≈ -12 ± 6 kJ/mol

6 LiBr + La2S3 → 3 Li2S + 2 LaBr3
Formation energies (kJ/mol): LiBr -344.7; La2S3 -1201.4; Li2S -447.1; LaBr3 -885.0.
ΔE = 3×(-447.1) + 2×(-885.0) − 6×(-344.7) − 1×(-1201.4) ≈ 158 ± 40 kJ/mol

6 AgCl + Al2S3 → 3 Ag2S + 2 AlCl3
Formation energies (kJ/mol): AgCl -127.5; Al2S3 -638.2; Ag2S -29.8; AlCl3 -710.7.
ΔE = 3×(-29.8) + 2×(-710.7) − 6×(-127.5) − 1×(-638.2) ≈ -108 ± 40 kJ/mol


3 CdI2 + La2Te3 ⟶ 3 CdTe + 2 LaI3   -1.61 ± 0.4 eV
2 GaCl3 + Y2Te3 ⟶ Ga2Te3 + 2 YCl3   -3.91 ± 0.4 eV


## Mixtures of solids and their lowest-energy products at 0 K

3 CdI2 + 2 Ho -> 3 Cd + 2 HoI3
Formation energies (kJ/mol): CdI2 -205.5; Ho 0.0; Cd 0.0; HoI3 -580.9.
ΔE = 3×(0.0) + 2×(-580.9) − 3×(-205.5) − 2×(0.0) ≈ -545 ± 20 kJ/mol

Nb2O5 + Sb2O5: no products of lower energy found


## Median bond lengths in relaxed crystals

bond  neighbours  average length, median (Å)  average length, middle 80% (Å)  crystals  example
Cd–I  4           2.78                        2.77–2.84                       14        CdNI3O
Cd–I  6           2.97                        2.95–2.97                       11        CdI2


## Crystal structures of Cs2CdI4 (±1.1 kcal/mol)

A) Pnma, 329.8 Å³ per formula unit, energy above the lowest 1.3 kcal/mol; a = 10.768 Å, b = 8.318 Å, c = 14.729 Å
   Cs (0.978, 0.250, 0.167): 9 I at 3.79–4.33 Å
   Cs (0.113, 0.250, 0.575): 8 I at 3.83–4.24 Å
   Cd (0.221, 0.250, 0.924): 4 I at 2.75–2.78 Å
   I (0.670, 0.485, 0.156): 1 Cd at 2.76 Å, 4 Cs at 3.85–3.98 Å
   I (0.683, 0.750, 0.901): 1 Cd at 2.78 Å, 5 Cs at 3.79–4.24 Å
   I (0.967, 0.250, 0.906): 1 Cd at 2.75 Å, 4 Cs at 3.83–4.33 Å

B) P2_1/m, 326.3 Å³ per formula unit, energy above the lowest 0.0 kcal/mol; a = 7.816 Å, b = 8.228 Å, c = 10.808 Å, β = 110.1 °
   Cs (0.299, 0.750, 0.591): 8 I at 3.80–4.22 Å
   Cs (0.195, 0.750, 0.036): 9 I at 3.76–4.30 Å
   Cd (0.193, 0.250, 0.780): 4 I at 2.75–2.79 Å
   I (0.958, 0.987, 0.715): 1 Cd at 2.77 Å, 4 Cs at 3.85–3.94 Å
   I (0.638, 0.750, 0.947): 1 Cd at 2.79 Å, 5 Cs at 3.85–4.30 Å
   I (0.577, 0.750, 0.363): 1 Cd at 2.75 Å, 4 Cs at 3.76–4.22 Å


## Mixtures of solids and their lowest-energy products at 0 K

CdI2 + Tc: no products of lower energy found

Sm2Se3 + 3 Ca -> 2 Sm + 3 CaSe
Formation energies (kcal/mol): Sm2Se3 -250.9; Ca 0.0; Sm 0.0; CaSe -106.7.
ΔE = 2×(0.0) + 3×(-106.7) − 1×(-250.9) − 3×(0.0) ≈ -69 ± 7 kcal/mol

Sc2Se3 + Nd2Se3: no products of lower energy found

MoO2 + Lu2O3: no products of lower energy found